Crystal structures (calculated, ±1.2 kcal/mol per atom)

### Ag6Au2Se3S
Space group C2 (No. 5), 48 atoms in the conventional cell
Cell: a = 13.883 Å, b = 9.833 Å, c = 9.834 Å, β = 134.87 °
Ag ×2; neighbours 2 Se at 2.70 Å, 2 S at 2.81 Å
Ag ×2; neighbours 4 Se at 2.71–2.82 Å
Ag ×2; neighbours 4 Se at 2.72–2.84 Å
Ag ×2; neighbours 2 S at 2.64 Å, 2 Se at 2.89 Å
Ag ×4; neighbours 3 Se at 2.70–2.85 Å, 1 S at 2.77 Å
Ag ×4; neighbours 1 S at 2.65 Å, 3 Se at 2.72–2.88 Å
Ag ×4; neighbours 3 Se at 2.70–2.83 Å, 1 S at 2.79 Å
Ag ×4; neighbours 1 S at 2.65 Å, 3 Se at 2.71–2.89 Å
Au ×4; neighbours 1 S at 2.35 Å, 1 Se at 2.46 Å
Au ×4; neighbours 2 Se at 2.46 Å
Se ×4; neighbours 1 Au at 2.47 Å, 6 Ag at 2.71–2.85 Å
Se ×4; neighbours 1 Au at 2.46 Å, 6 Ag at 2.71–2.89 Å
Se ×4; neighbours 1 Au at 2.46 Å, 6 Ag at 2.70–2.89 Å
S ×4; neighbours 1 Au at 2.35 Å, 6 Ag at 2.64–2.81 Å
Volume 237.9 Å³ per formula unit, formation energy -32 kcal/mol

---

### Ag3AuSeS
Space group I2_13 (No. 199), 48 atoms in the conventional cell
Cell: a = 9.775 Å
Ag ×12; neighbours 2 S at 2.65 Å, 2 Se at 2.88 Å
Ag ×12; neighbours 2 Se at 2.70 Å, 2 S at 2.77 Å
Au ×8; neighbours 1 S at 2.36 Å, 1 Se at 2.45 Å
Se ×8; neighbours 1 Au at 2.45 Å, 6 Ag at 2.70–2.88 Å
S ×8; neighbours 1 Au at 2.36 Å, 6 Ag at 2.65–2.77 Å
Volume 116.7 Å³ per formula unit, formation energy -15 kcal/mol

---

### AgAu2Sn
Space group Cm (No. 8), 8 atoms in the conventional cell
Cell: a = 9.187 Å, b = 3.304 Å, c = 6.529 Å, β = 129.35 °
Ag ×2; neighbours 6 Au at 2.72–2.95 Å, 3 Sn at 2.86–3.04 Å, 2 Ag at 3.30 Å
Sn ×2; neighbours 6 Au at 2.74–2.89 Å, 3 Ag at 2.86–3.04 Å, 2 Sn at 3.30 Å
Au ×2; neighbours 3 Ag at 2.72–2.89 Å, 3 Sn at 2.74 Å, 5 Au at 2.93–3.30 Å
Au ×2; neighbours 3 Sn at 2.76–2.89 Å, 3 Ag at 2.88–2.95 Å, 5 Au at 2.93–3.30 Å
Volume 76.6 Å³ per formula unit, formation energy 1 kcal/mol

---

### AgAuTe2
Space group P2_1/m (No. 11), 8 atoms in the conventional cell
Cell: a = 4.492 Å, b = 7.980 Å, c = 5.888 Å, β = 99.20 °
Ag ×2; neighbours 4 Te at 2.69–3.34 Å, 2 Au at 2.94 Å
Te ×2; neighbours 4 Ag at 2.69–3.34 Å, 1 Te at 2.79 Å
Te ×2; neighbours 2 Au at 2.61 Å, 1 Te at 2.79 Å
Au ×2; neighbours 2 Te at 2.61 Å, 2 Ag at 2.94 Å
Volume 104.2 Å³ per formula unit, formation energy 0 kcal/mol

---

### AgAu4Te10
Space group C2/m (No. 12), 30 atoms in the conventional cell
Cell: a = 7.174 Å, b = 4.140 Å, c = 25.539 Å, β = 90.01 °
Ag ×2; neighbours 6 Te at 2.82–2.85 Å
Te ×4; neighbours 3 Au at 2.78–2.80 Å, 3 Te at 3.23 Å
Te ×4; neighbours 3 Au at 2.81 Å, 3 Te at 3.19–3.22 Å
Te ×4; neighbours 3 Au at 2.80 Å, 3 Te at 3.23 Å
Te ×4; neighbours 3 Au at 2.80–2.82 Å, 3 Te at 3.17–3.24 Å
Te ×4; neighbours 3 Ag at 2.82–2.85 Å, 3 Te at 3.17–3.24 Å
Au ×4; neighbours 6 Te at 2.78–2.82 Å
Au ×4; neighbours 6 Te at 2.80 Å
Volume 379.2 Å³ per formula unit, formation energy -3 kcal/mol

---

### Y2AgAu
Space group Fm-3m (No. 225), 16 atoms in the conventional cell
Cell: a = 7.143 Å
Y ×8; neighbours 4 Au at 3.09 Å, 4 Ag at 3.09 Å, 6 Y at 3.57 Å
Ag ×4; neighbours 8 Y at 3.09 Å
Au ×4; neighbours 8 Y at 3.09 Å
Volume 91.1 Å³ per formula unit, formation energy -54 kcal/mol

---

### YbAgAu2
Space group Fm-3m (No. 225), 16 atoms in the conventional cell
Cell: a = 6.774 Å
Yb ×4; neighbours 8 Au at 2.93 Å, 6 Ag at 3.39 Å
Ag ×4; neighbours 8 Au at 2.93 Å, 6 Yb at 3.39 Å
Au ×8; neighbours 4 Yb at 2.93 Å, 4 Ag at 2.93 Å, 6 Au at 3.39 Å
Volume 77.7 Å³ per formula unit, formation energy -40 kcal/mol

---

### AgAuZn2
Space group P4/mmm (No. 123), 4 atoms in the conventional cell
Cell: a = 3.159 Å, c = 6.147 Å
Zn ×2; neighbours 4 Au at 2.70 Å, 4 Ag at 2.72 Å, 1 Zn at 3.03 Å
Ag ×1; neighbours 8 Zn at 2.72 Å, 2 Au at 3.07 Å, 4 Ag at 3.16 Å
Au ×1; neighbours 8 Zn at 2.70 Å, 2 Ag at 3.07 Å, 4 Au at 3.16 Å
Volume 61.4 Å³ per formula unit, formation energy -16 kcal/mol